## Crystal structure (calculated, from a machine-learned potential, ±0.7 kcal/mol per atom)

### Fe4O7F
Space group P-1 (No. 2), 24 atoms in the conventional cell
Cell: a = 5.365 Å, b = 5.397 Å, c = 8.571 Å, α = 85.30 °, β = 84.95 °, γ = 74.74 °
Fe ×2 at 0.8733 0.3876 0.6211; neighbours 5 O at 1.80–1.98 Å, 1 F at 1.98 Å
Fe ×2 at 0.6117 0.1287 0.8810; neighbours 5 O at 1.89–2.00 Å, 1 F at 2.04 Å
Fe ×1 at 0.5000 0.0000 0.5000; neighbours 6 O at 1.85–2.03 Å
Fe ×2 at 0.7267 0.2712 0.2518; neighbours 5 O at 1.86–1.94 Å, 1 F at 2.11 Å
Fe ×1 at 0.0000 0.5000 0.0000; neighbours 6 O at 1.87–1.93 Å
O ×2 at 0.8130 0.6918 0.4982; neighbours 3 Fe at 1.85–2.03 Å
O ×2 at 0.5767 0.4391 0.7442; neighbours 3 Fe at 1.80–1.94 Å
O ×2 at 0.9600 0.4759 0.2223; neighbours 3 Fe at 1.86–1.97 Å
O ×2 at 0.7194 0.2199 0.4711; neighbours 3 Fe at 1.87–1.98 Å
O ×2 at 0.4743 0.9676 0.7175; neighbours 3 Fe at 1.85–2.00 Å
O ×2 at 0.2248 0.7150 0.9670; neighbours 3 Fe at 1.87–1.99 Å
O ×2 at 0.7075 0.7994 0.9970; neighbours 3 Fe at 1.89–1.93 Å
F ×2 at 0.9537 0.0546 0.7472; neighbours 3 Fe at 1.98–2.11 Å
Volume 119.0 Å³ per formula unit, formation energy -400 kcal/mol